# Mixtures of solids and their lowest-energy products at 0 K (calculated, machine-learned potential)

CdF2 + Ba = Cd + BaF2   -508 ± 8 kJ/mol
TiCl4 + Au: no products of lower energy found
Fe2O3 + 2 In = 2 Fe + In2O3   -98 ± 13 kJ/mol
2 Co2S3 + 3 Mo = 4 Co + 3 MoS2   -335 ± 40 kJ/mol
Ho2O3 + Tl2O: no products of lower energy found
YN + GaN: no products of lower energy found
4 CrO3 + 6 Ti = 2 Cr + Cr2O3 + 3 Ti2O3   -3349 ± 40 kJ/mol
6 CuS + 2 P2S5 = S + P2S7 + 2 Cu3PS4   -207 ± 90 kJ/mol
IrTe2 + BeTe: no products of lower energy found
SrO + Li2O: no products of lower energy found


# Reactions of solids, 0 K

2 CdF2 + ZrI4 → 2 CdI2 + ZrF4
Formation energies (eV): CdF2 -7.311; ZrI4 -5.165; CdI2 -2.130; ZrF4 -19.887.
ΔE = 2×(-2.130) + 1×(-19.887) − 2×(-7.311) − 1×(-5.165) ≈ -4.36 ± 0.08 eV

Rb2Se + 2 CsI → 2 RbI + Cs2Se
Formation energies (eV): Rb2Se -3.748; CsI -3.609; RbI -3.456; Cs2Se -3.876.
ΔE = 2×(-3.456) + 1×(-3.876) − 1×(-3.748) − 2×(-3.609) ≈ 0.18 ± 0.2 eV

3 SrS + 2 LuCl3 → 3 SrCl2 + Lu2S3
Formation energies (eV): SrS -4.97; LuCl3 -9.88; SrCl2 -8.68; Lu2S3 -11.69.
ΔE = 3×(-8.68) + 1×(-11.69) − 3×(-4.97) − 2×(-9.88) = -3.06 ± 0.3 eV

Sc2Se3 + 2 LaF3 → 2 ScF3 + La2Se3
Formation energies (eV): Sc2Se3 -9.8493; LaF3 -17.8743; ScF3 -17.1288; La2Se3 -11.5151.
ΔE = 2×(-17.1288) + 1×(-11.5151) − 1×(-9.8493) − 2×(-17.8743) ≈ -0.17 ± 0.4 eV


# Mixtures of solids and their lowest-energy products at 0 K

CdF2 + Pd: no products of lower energy found
Sr3N2 + NdN: no products of lower energy found
6 Pr2Te3 + 3 Tl2Te3 → 11 PrTe2 + Tl5Te3 + PrTlTe2   -56 ± 30 kcal/mol
RuS2 + Ce2S3: no products of lower energy found
Tb2Te3 + TiTe2: no products of lower energy found
ReS2 + TiS2: no products of lower energy found
Rb2S + P2S5 → 2 RbPS3   -72 ± 5 kcal/mol
Yb2O3 + 2 Pm → 2 Yb + Pm2O3   -12 ± 3 kcal/mol
Rb2Te + Ir: no products of lower energy found
Al2O3 + Pb: no products of lower energy found